# NaNb13O33 polymorphs (computed, ±30 kJ/mol)

A) C2, 656.3 Å³ per formula unit, energy above the lowest 0.0 kJ/mol; a = 22.334 Å, b = 3.832 Å, c = 15.342 Å, β = 91.4 °
   Na: 4 O at 2.52 Å
   Nb: 6 O at 1.76–2.35 Å
   O: 2 to 4 Nb at 1.76–2.35 Å, 0 to 2 Na at 2.52 Å
B) P1, 656.3 Å³ per formula unit, energy above the lowest 0.4 kJ/mol; a = 3.831 Å, b = 11.330 Å, c = 15.345 Å, α = 88.6 °, β = 89.9 °, γ = 80.3 °
   Na: 4 O at 2.51 Å
   Nb: 6 O at 1.76–2.36 Å
   O: 2 to 4 Nb at 1.76–2.36 Å, 0 to 2 Na at 2.51 Å